Relaxed crystal structures (computed, ±0.03 eV/atom)

### Rb2MgPr2W4O16
Space group C2 (No. 5), 50 atoms in the conventional cell
Cell: a = 12.850 Å, b = 7.446 Å, c = 8.592 Å, β = 123.16 °
Rb ×4 at 0.9372 0.0090 0.6257; neighbours 12 O at 2.78–3.58 Å
Pr ×4 at 0.0127 0.5094 0.3015; neighbours 8 O at 2.33–2.74 Å
Mg ×2 at 0.0000 0.8706 0.0000; neighbours 4 O at 1.99–2.04 Å
W ×4 at 0.7652 0.2504 0.8204; neighbours 6 O at 1.80–2.15 Å
W ×4 at 0.2488 0.7460 0.1853; neighbours 6 O at 1.80–2.08 Å
O ×4 at 0.7063 0.4948 0.7703; neighbours 2 W at 1.93 Å, 2 Rb at 2.85–2.97 Å
O ×4 at 0.6667 0.4992 0.1143; neighbours 2 W at 2.01–2.08 Å, 1 Mg at 2.04 Å, 2 Rb at 3.17–3.58 Å
O ×4 at 0.3720 0.1744 0.3991; neighbours 1 W at 1.83 Å, 2 Pr at 2.48–2.67 Å, 2 Rb at 2.99–3.58 Å
O ×4 at 0.6233 0.8238 0.5936; neighbours 1 W at 1.80 Å, 2 Pr at 2.52–2.74 Å, 2 Rb at 2.84–3.47 Å
O ×4 at 0.8772 0.3023 0.7631; neighbours 1 W at 1.80 Å, 1 Pr at 2.36 Å, 1 Rb at 2.78 Å
O ×4 at 0.1103 0.7059 0.2093; neighbours 1 W at 1.92 Å, 1 Mg at 1.99 Å, 1 Pr at 2.33 Å, 1 Rb at 2.90 Å
O ×4 at 0.8607 0.2999 0.0875; neighbours 2 W at 1.96–2.06 Å, 1 Pr at 2.39 Å, 1 Rb at 3.24 Å
O ×4 at 0.1422 0.7041 0.9135; neighbours 2 W at 1.98–2.15 Å, 1 Pr at 2.33 Å, 1 Rb at 3.33 Å
Volume 344.1 Å³ per formula unit, formation energy -2.584 eV/atom

---

### MgPrRe2O8
Space group C2/m (No. 12), 24 atoms in the conventional cell
Cell: a = 8.903 Å, b = 6.229 Å, c = 6.171 Å, β = 97.04 °
Pr ×2 at 0.5000 0.5000 0.5000; neighbours 6 O at 2.32–2.38 Å
Mg ×2 at 0.0000 0.0000 0.0000; neighbours 6 O at 2.02–2.19 Å
Re ×4 at 0.8857 0.5000 0.8638; neighbours 5 O at 1.82–2.09 Å, 1 Re at 2.48 Å
O ×8 at 0.8987 0.2289 0.7554; neighbours 1 Re at 1.83 Å, 1 Mg at 2.19 Å, 1 Pr at 2.38 Å
O ×4 at 0.8822 0.5000 0.1583; neighbours 2 Re at 1.82–2.09 Å
O ×4 at 0.3283 0.5000 0.1852; neighbours 1 Re at 1.89 Å, 1 Mg at 2.02 Å, 1 Pr at 2.32 Å
Volume 169.8 Å³ per formula unit, formation energy -2.115 eV/atom


MgPr4X in F-43m (No. 216): X = Co, Rh and Ir (±1.2 kcal/mol per atom)

MgPr4Co: a 13.877 Å; volume per formula unit 167.0 Å³; formation energy -15 kcal/mol. MgPr4Rh: a 14.014 Å; volume per formula unit 172.0 Å³; formation energy -46 kcal/mol. MgPr4Ir: a 14.048 Å; volume per formula unit 173.3 Å³; formation energy -48 kcal/mol.